Crystal structure (computed, ±0.03 eV/atom)

Na2La7Mn2Ti8O30
Space group P1 (No. 1), 49 atoms in the conventional cell
Cell: a = 5.519 Å, b = 7.745 Å, c = 14.574 Å, α = 74.72 °, β = 79.49 °, γ = 89.82 °
Na ×1; neighbours 11 O at 2.43–3.03 Å
Na ×1; neighbours 9 O at 2.41–2.91 Å
La ×1; neighbours 12 O at 2.44–3.12 Å
La ×1; neighbours 12 O at 2.42–3.08 Å
La ×1; neighbours 12 O at 2.47–3.14 Å
La ×1; neighbours 12 O at 2.43–3.17 Å
La ×1; neighbours 12 O at 2.46–3.13 Å
La ×1; neighbours 12 O at 2.38–3.14 Å
La ×1; neighbours 12 O at 2.42–3.17 Å
Ti ×1; neighbours 6 O at 1.85–2.03 Å
Ti ×1; neighbours 6 O at 1.90–2.03 Å
Ti ×1; neighbours 6 O at 1.84–2.05 Å
Ti ×1; neighbours 6 O at 1.90–2.02 Å
Ti ×1; neighbours 6 O at 1.77–2.09 Å
Ti ×1; neighbours 6 O at 1.91–2.00 Å
Ti ×1; neighbours 6 O at 1.84–2.09 Å
Ti ×1; neighbours 6 O at 1.89–2.03 Å
Mn ×1; neighbours 6 O at 2.01–2.16 Å
Mn ×1; neighbours 6 O at 1.92–2.14 Å
O ×1; neighbours 2 Ti at 1.90–2.02 Å, 1 Na at 2.53 Å, 2 La at 2.62–2.81 Å
O ×1; neighbours 2 Ti at 1.98–2.03 Å, 3 La at 2.45–3.07 Å, 1 Na at 2.90 Å
O ×1; neighbours 2 Ti at 1.96–2.05 Å, 3 La at 2.42–3.14 Å, 1 Na at 2.82 Å
O ×1; neighbours 2 Ti at 1.93–1.97 Å, 2 Na at 2.57–3.03 Å, 2 La at 2.59–2.86 Å
O ×1; neighbours 2 Ti at 1.90–1.99 Å, 2 Na at 2.56–2.99 Å, 2 La at 2.66–2.80 Å
O ×1; neighbours 2 Ti at 1.90–2.00 Å, 1 Na at 2.43 Å, 2 La at 2.72–2.80 Å
O ×1; neighbours 2 Ti at 1.94–2.03 Å, 3 La at 2.44–3.08 Å, 1 Na at 2.91 Å
O ×1; neighbours 2 Ti at 1.90–2.09 Å, 3 La at 2.49–3.10 Å
O ×1; neighbours 2 Ti at 1.91–2.05 Å, 3 La at 2.52–3.06 Å, 1 Na at 2.72 Å
O ×1; neighbours 2 Ti at 1.93–2.03 Å, 3 La at 2.55–2.99 Å, 1 Na at 2.81 Å
O ×1; neighbours 2 Ti at 1.91–2.01 Å, 1 Na at 2.49 Å, 2 La at 2.56–2.90 Å
O ×1; neighbours 2 Ti at 1.94–2.01 Å, 3 La at 2.46–3.06 Å
O ×1; neighbours 2 Ti at 1.91–2.03 Å, 3 La at 2.47–3.08 Å, 1 Na at 2.50 Å
O ×1; neighbours 1 Ti at 1.84 Å, 1 Mn at 2.14 Å, 3 La at 2.48–2.98 Å
O ×1; neighbours 2 Ti at 1.89–2.08 Å, 3 La at 2.54–2.98 Å
O ×1; neighbours 1 Ti at 1.84 Å, 1 Mn at 2.12 Å, 3 La at 2.49–3.06 Å
O ×1; neighbours 2 Ti at 2.01 Å, 3 La at 2.45–3.11 Å, 1 Na at 2.97 Å
O ×1; neighbours 1 Ti at 2.01 Å, 1 Mn at 2.12 Å, 4 La at 2.38–3.14 Å
O ×1; neighbours 1 Ti at 1.77 Å, 1 Mn at 2.01 Å, 2 La at 2.56–3.15 Å
O ×1; neighbours 1 Ti at 1.85 Å, 1 Mn at 2.14 Å, 3 La at 2.44–3.12 Å, 1 Na at 2.76 Å
O ×1; neighbours 1 Ti at 1.84 Å, 1 Mn at 2.09 Å, 3 La at 2.50–3.08 Å
O ×1; neighbours 1 Mn at 1.92 Å, 1 Ti at 1.98 Å, 3 La at 2.44–3.17 Å
O ×1; neighbours 1 Ti at 1.84 Å, 1 Mn at 2.16 Å, 3 La at 2.46–3.13 Å
O ×1; neighbours 1 Ti at 1.95 Å, 1 Mn at 1.98 Å, 3 La at 2.42–3.10 Å
O ×1; neighbours 1 Mn at 1.96 Å, 1 Ti at 2.01 Å, 3 La at 2.43–3.10 Å, 1 Na at 2.63 Å
O ×1; neighbours 1 Mn at 1.93 Å, 1 Ti at 2.02 Å, 3 La at 2.44–3.17 Å, 1 Na at 2.85 Å
O ×1; neighbours 2 Ti at 1.94–2.03 Å, 3 La at 2.46–3.15 Å, 1 Na at 2.84 Å
O ×1; neighbours 1 Ti at 1.88 Å, 1 Mn at 2.14 Å, 3 La at 2.43–3.06 Å
O ×1; neighbours 2 Ti at 1.92–1.95 Å, 1 Na at 2.41 Å, 2 La at 2.63–2.97 Å
O ×1; neighbours 2 Ti at 1.90–2.09 Å, 3 La at 2.53–3.05 Å, 1 Na at 2.62 Å
Volume 590.2 Å³ per formula unit, formation energy -3.358 eV/atom

* * *

Crystal structure (±0.7 kcal/mol per atom)

### NaLa2MnTi2O9
Space group P1 (No. 1), 30 atoms in the conventional cell
Cell: a = 5.488 Å, b = 5.492 Å, c = 13.321 Å, α = 89.71 °, β = 89.77 °, γ = 60.18 °
Na ×1 at 0.1662 0.6642 0.9147; neighbours 10 O at 2.41–2.93 Å
Na ×1 at 0.8375 0.3358 0.5854; neighbours 10 O at 2.40–2.94 Å
La ×1 at 0.5058 0.9935 0.7500; neighbours 12 O at 2.44–3.07 Å
La ×1 at 0.1780 0.6640 0.4153; neighbours 12 O at 2.41–3.09 Å
La ×1 at 0.8340 0.3208 0.0841; neighbours 12 O at 2.41–3.09 Å
La ×1 at 0.5066 0.9938 0.2503; neighbours 12 O at 2.43–3.07 Å
Ti ×1 at 0.5002 0.9876 0.9966; neighbours 6 O at 1.87–2.03 Å
Ti ×1 at 0.5127 0.9989 0.5037; neighbours 6 O at 1.87–2.03 Å
Ti ×1 at 0.1741 0.6582 0.6666; neighbours 6 O at 1.88–2.04 Å
Ti ×1 at 0.8420 0.3253 0.8335; neighbours 6 O at 1.88–2.04 Å
Mn ×1 at 0.8446 0.3290 0.3364; neighbours 6 O at 1.89–2.12 Å
Mn ×1 at 0.1705 0.6556 0.1635; neighbours 6 O at 1.89–2.12 Å
O ×1 at 0.5929 0.6891 0.9075; neighbours 2 Ti at 1.88–2.03 Å, 1 Na at 2.41 Å, 2 La at 2.57–2.95 Å
O ×1 at 0.4966 0.4450 0.7461; neighbours 2 Ti at 1.89–2.04 Å, 2 La at 2.45–3.04 Å, 2 Na at 2.70–2.76 Å
O ×1 at 0.6994 0.1315 0.9175; neighbours 2 Ti at 1.94 Å, 2 Na at 2.57–2.93 Å, 2 La at 2.71–2.74 Å
O ×1 at 0.2640 0.3630 0.5763; neighbours 2 Ti at 1.88–2.02 Å, 1 Na at 2.42 Å, 2 La at 2.60–2.92 Å
O ×1 at 0.1843 0.1002 0.4100; neighbours 1 Mn at 1.92 Å, 1 Ti at 2.03 Å, 3 La at 2.41–3.08 Å, 1 Na at 2.88 Å
O ×1 at 0.3724 0.8043 0.5863; neighbours 2 Ti at 1.94–1.95 Å, 2 Na at 2.57–2.94 Å, 2 La at 2.68–2.79 Å
O ×1 at 0.9474 0.5495 0.7483; neighbours 2 Ti at 1.95 Å, 2 La at 2.44–3.07 Å, 2 Na at 2.68–2.75 Å
O ×1 at 0.1408 0.2390 0.9218; neighbours 2 Ti at 1.88–2.02 Å, 1 Na at 2.41 Å, 2 La at 2.63–2.89 Å
O ×1 at 0.9601 0.9766 0.2436; neighbours 2 Mn at 1.89–2.12 Å, 4 La at 2.44–3.05 Å
O ×1 at 0.0524 0.0001 0.7556; neighbours 2 Ti at 1.89–2.04 Å, 2 La at 2.47–3.02 Å, 2 Na at 2.67–2.78 Å
O ×1 at 0.8032 0.7741 0.0823; neighbours 1 Ti at 1.87 Å, 1 Mn at 2.09 Å, 3 La at 2.41–3.09 Å, 1 Na at 2.85 Å
O ×1 at 0.0642 0.4402 0.2522; neighbours 2 Mn at 1.95 Å, 4 La at 2.45–3.06 Å
O ×1 at 0.6125 0.2192 0.4130; neighbours 1 Mn at 1.94 Å, 1 Ti at 1.97 Å, 3 La at 2.42–3.09 Å, 1 Na at 2.83 Å
O ×1 at 0.8142 0.9108 0.5909; neighbours 2 Ti at 1.88–2.03 Å, 1 Na at 2.40 Å, 2 La at 2.60–2.93 Å
O ×1 at 0.7234 0.6927 0.4195; neighbours 1 Ti at 1.87 Å, 1 Mn at 2.09 Å, 3 La at 2.42–3.07 Å, 1 Na at 2.80 Å
O ×1 at 0.2765 0.8841 0.0831; neighbours 1 Mn at 1.94 Å, 1 Ti at 1.96 Å, 3 La at 2.42–3.09 Å, 1 Na at 2.76 Å
O ×1 at 0.5272 0.5417 0.2544; neighbours 2 Mn at 1.89–2.12 Å, 4 La at 2.43–3.07 Å
O ×1 at 0.3962 0.3126 0.0916; neighbours 1 Mn at 1.92 Å, 1 Ti at 2.03 Å, 3 La at 2.43–3.07 Å, 1 Na at 2.90 Å
Volume 174.2 Å³ per formula unit, formation energy -1109 kcal/mol